## Crystal structures of MgTb2Mo2Cl2O8 (computed, ±2 kcal/mol)

a) C2, 252.5 Å³ per formula unit, energy above the lowest 0.0 kcal/mol
   Tb: 6 O at 2.19–2.49 Å, 2 Cl at 2.84–3.62 Å
   Mg: 4 O at 2.10–2.12 Å, 2 Cl at 2.53 Å
   Mo: 4 O at 1.76–1.92 Å
   Cl: 1 Mg at 2.53 Å, 2 Tb at 2.84–3.62 Å
   O: 1 Mo at 1.76 Å, 1 Tb at 2.26 Å
   O: 1 Mo at 1.80 Å, 2 Tb at 2.33–2.45 Å
   O: 1 Mo at 1.85 Å, 1 Mg at 2.12 Å, 1 Tb at 2.19 Å
   O: 1 Mo at 1.92 Å, 1 Mg at 2.10 Å, 2 Tb at 2.27–2.49 Å

b) C2, 242.4 Å³ per formula unit, energy above the lowest 4.3 kcal/mol
   Tb: 6 O at 2.26–2.50 Å, 2 Cl at 2.87–2.96 Å
   Mg: 4 O at 2.10–2.16 Å, 2 Cl at 2.54 Å
   Mo: 4 O at 1.81–1.83 Å
   Cl: 1 Mg at 2.54 Å, 2 Tb at 2.87–2.96 Å
   O: 1 Mo at 1.83 Å, 1 Mg at 2.10 Å, 1 Tb at 2.35 Å
   O: 1 Mo at 1.81 Å, 2 Tb at 2.30–2.50 Å
   O: 1 Mo at 1.83 Å, 1 Mg at 2.16 Å, 1 Tb at 2.29 Å
   O: 1 Mo at 1.83 Å, 2 Tb at 2.26–2.39 Å